Crystal structures (computed, from a machine-learned potential, ±0.05 eV per atom)

Rb2AgTaF6
Space group Fm-3m (No. 225), 40 atoms in the conventional cell
Cell: a = 10.065 Å
Rb ×8; neighbours 12 F at 3.61 Å
Ta ×4; neighbours 6 F at 1.90 Å
Ag ×4
F ×24; neighbours 1 Ta at 1.90 Å, 4 Rb at 3.61 Å
Volume 254.9 Å³ per formula unit, formation energy -24.98 eV per formula unit

---

Zr2CuSb3
Space group P-4m2 (No. 115), 6 atoms in the conventional cell
Cell: a = 3.884 Å, c = 8.563 Å
Zr ×2; neighbours 7 Sb at 2.92–3.07 Å, 2 Cu at 2.97 Å, 4 Zr at 3.88 Å
Cu ×1; neighbours 4 Sb at 2.75 Å, 4 Zr at 2.97 Å
Sb ×1; neighbours 4 Cu at 2.75 Å, 4 Zr at 2.97 Å
Sb ×2; neighbours 5 Zr at 2.92–3.07 Å
Volume 129.2 Å³ per formula unit, formation energy -3.55 eV per formula unit
Same arrangement of atoms: Ti2CuSb3

---

Pb2Cl3O
Space group P-6 (No. 174), 18 atoms in the conventional cell
Cell: a = 11.360 Å, c = 3.912 Å
Pb ×3; neighbours 2 O at 2.21 Å, 5 Cl at 2.68–3.48 Å
Pb ×3; neighbours 1 O at 2.30 Å, 6 Cl at 2.85–3.32 Å
Cl ×3; neighbours 5 Pb at 2.85–3.32 Å
Cl ×3; neighbours 2 Pb at 2.78 Å
Cl ×3; neighbours 4 Pb at 2.68–3.48 Å
O ×3; neighbours 3 Pb at 2.21–2.30 Å
Volume 145.7 Å³ per formula unit, formation energy -5.67 eV per formula unit